## Isostructural YbEuZ2, Z = Ga, In and Tl, Fm-3m (No. 225) (calculated, ±1.2 kcal/mol per atom)

compound  a (Å)  volume per formula unit (Å³)  formation energy from the elements (kcal/mol)
YbEuGa2   7.333  98.6                          -44
YbEuIn2   7.744  116.1                         -50
YbEuTl2   7.768  117.2                         -52

## Crystal structures of YbEu (±0.3 kcal/mol)

A) Cmmm, 84.5 Å³ per formula unit, relative energy 0.0 kcal/mol
   Yb: 6 Yb at 3.80–4.43 Å, 8 Eu at 3.80–4.37 Å
   Eu: 6 Eu at 3.80–4.43 Å, 8 Yb at 3.80–4.37 Å
B) R-3m, 88.0 Å³ per formula unit, relative energy 0.2 kcal/mol
   Yb: 6 Yb at 3.96 Å, 6 Eu at 3.96 Å
   Eu: 6 Eu at 3.96 Å, 6 Yb at 3.96 Å